Crystal structures (calculated, machine-learned potential, ±0.05 eV per atom)

Nb18P3O50
Space group P1 (No. 1), 71 atoms in the conventional cell
Cell: a = 7.595 Å, b = 11.412 Å, c = 11.429 Å, α = 87.91 °, β = 79.16 °, γ = 78.79 °
Nb: neighbours 6 O at 1.76–2.42 Å
P: neighbours 2 to 3 O at 1.51–1.53 Å, 1 to 2 P at 2.15 Å
O: neighbours 1 to 3 Nb at 1.76–2.42 Å, 0 to 1 P at 1.51–1.53 Å
Volume 954.3 Å³ per formula unit, formation energy -193.20 eV per formula unit

---

SrLa3MnO12
Space group R3m (No. 160), 51 atoms in the conventional cell
Cell: a = 5.271 Å, c = 26.497 Å
Sr ×3 at 0.6667 0.3333 0.9636
La ×3 at 0.3333 0.6667 0.7898
La ×3 at 0.6667 0.3333 0.7160
La ×3 at 0.0000 0.0000 0.8682
Mn ×3 at 0.3333 0.6667 0.9261
O ×9 at 0.1673 0.3346 0.9539
O ×9 at 0.8358 0.6715 0.7902
O ×9 at 0.0247 0.5124 0.8743
O ×9 at 0.6651 0.8325 0.7100
Volume 212.5 Å³ per formula unit, formation energy -32.18 eV per formula unit

---

Eu5P3ClO12
Space group P6_3/m (No. 176), 42 atoms in the conventional cell
Cell: a = 9.827 Å, c = 7.161 Å
Eu ×4 at 0.6667 0.3333 0.4987
Eu ×6 at 0.7540 0.0093 0.2500
P ×6 at 0.9649 0.5930 0.7500
Cl ×2 at 0.0000 0.0000 0.5000
O ×12 at 0.9087 0.6428 0.9238
O ×6 at 0.5883 0.4693 0.7500
O ×6 at 0.1446 0.6656 0.7500
Volume 299.5 Å³ per formula unit, formation energy -68.44 eV per formula unit
Same arrangement of atoms: Sr5As3ClO12, Sr5V3BrO12, Pb5V3O12F, Sr5P3ClO12

---

LiFe4B4O12
Space group P-1 (No. 2), 42 atoms in the conventional cell
Cell: a = 5.116 Å, b = 9.002 Å, c = 11.153 Å, α = 113.45 °, β = 102.35 °, γ = 90.24 °
Li ×2 at 0.1631 0.4914 0.1390
Fe ×2 at 0.1502 0.1424 0.1255
Fe ×2 at 0.8924 0.5694 0.6251
Fe ×2 at 0.3423 0.3420 0.8761
Fe ×2 at 0.6103 0.9330 0.3722
B ×2 at 0.1562 0.8071 0.1176
B ×2 at 0.8932 0.8950 0.6242
B ×2 at 0.3564 0.6826 0.8719
B ×2 at 0.6072 0.6013 0.3679
O ×2 at 0.6608 0.4381 0.6594
O ×2 at 0.8007 0.7911 0.6755
O ×2 at 0.7057 0.9755 0.5710
O ×2 at 0.9811 0.3310 0.8982
O ×2 at 0.9719 0.0832 0.9287
O ×2 at 0.0727 0.6632 0.8310
O ×2 at 0.4259 0.8409 0.1760
O ×2 at 0.1540 0.9134 0.6288
O ×2 at 0.2877 0.2872 0.6689
O ×2 at 0.5177 0.4279 0.0843
O ×2 at 0.5020 0.1938 0.1317
O ×2 at 0.2131 0.4774 0.5696
Volume 229.0 Å³ per formula unit, formation energy -44.92 eV per formula unit

---

TaRh2Ga
Space group Cm (No. 8), 8 atoms in the conventional cell
Cell: a = 9.131 Å, b = 3.150 Å, c = 4.301 Å, β = 106.62 °
Ta ×2 at 0.2476 0.0000 0.7024
Ga ×2 at 0.0054 0.0000 0.0539
Rh ×2 at 0.2393 0.5000 0.1904
Rh ×2 at 0.0077 0.5000 0.5532
Volume 59.3 Å³ per formula unit, formation energy -2.39 eV per formula unit

---

CaEuGa2
Space group Fm-3m (No. 225), 16 atoms in the conventional cell
Cell: a = 7.399 Å
Ca ×4 at 0.0000 0.5000 0.5000
Eu ×4 at 0.5000 0.5000 0.5000
Ga ×8 at 0.2500 0.2500 0.7500
Volume 101.3 Å³ per formula unit, formation energy -1.79 eV per formula unit
Same arrangement of atoms: YbAgHg2, BaSrHg2, PuAu2Sn, LaCeHg2


Crystal structure (±1.2 kcal/mol per atom)

ErB4
Space group P4/mbm (No. 127), 20 atoms in the conventional cell
Cell: a = 7.041 Å, c = 3.974 Å
Er ×4 at 0.1819 0.6819 0.0000; neighbours 18 B at 2.70–3.04 Å, 7 Er at 3.62–3.97 Å
B ×8 at 0.9617 0.8232 0.5000; neighbours 5 B at 1.70–1.80 Å, 4 Er at 2.71–2.80 Å
B ×4 at 0.5000 0.5000 0.2021; neighbours 5 B at 1.61–1.74 Å, 4 Er at 2.70 Å
B ×4 at 0.5867 0.0867 0.5000; neighbours 3 B at 1.70–1.73 Å, 6 Er at 2.82–3.04 Å
Volume 49.3 Å³ per formula unit, formation energy -72 kcal/mol